## Crystal structures (calculated, ±5 kJ/mol per atom)

### CrTc2Al
Space group Fm-3m (No. 225), 16 atoms in the conventional cell
Cell: a = 5.992 Å
Al ×4 at 0.0000 0.0000 0.0000; neighbours 8 Tc at 2.59 Å, 6 Cr at 3.00 Å
Cr ×4 at 0.5000 0.5000 0.5000; neighbours 8 Tc at 2.59 Å, 6 Al at 3.00 Å
Tc ×8 at 0.7500 0.7500 0.7500; neighbours 4 Cr at 2.59 Å, 4 Al at 2.59 Å, 6 Tc at 3.00 Å
Volume 53.8 Å³ per formula unit, formation energy -69 kJ/mol

---

### K2Ag6Sn3S10
Space group Pbcn (No. 60), 84 atoms in the conventional cell
Cell: a = 24.261 Å, b = 6.313 Å, c = 13.171 Å
K ×8 at 0.8212 0.5767 0.2169; neighbours 8 S at 3.08–4.00 Å
Ag ×8 at 0.0414 0.9197 0.5817; neighbours 3 S at 2.48–2.56 Å
Ag ×8 at 0.0996 0.0621 0.2866; neighbours 4 S at 2.46–2.76 Å
Ag ×8 at 0.4072 0.9957 0.5280; neighbours 4 S at 2.46–3.09 Å
Sn ×8 at 0.7986 0.0430 0.4443; neighbours 4 S at 2.33–2.44 Å
Sn ×4 at 0.5000 0.9692 0.7500; neighbours 4 S at 2.38–2.40 Å
S ×8 at 0.5391 0.8076 0.1210; neighbours 1 Sn at 2.40 Å, 3 Ag at 2.46–2.64 Å, 1 K at 4.00 Å
S ×8 at 0.1226 0.1574 0.9630; neighbours 1 Sn at 2.38 Å, 3 Ag at 2.46–2.76 Å, 1 K at 3.21 Å
S ×8 at 0.8026 0.9095 0.7693; neighbours 1 Sn at 2.33 Å, 1 Ag at 2.49 Å, 3 K at 3.08–3.35 Å
S ×8 at 0.4300 0.7603 0.6723; neighbours 1 Sn at 2.38 Å, 3 Ag at 2.48–2.63 Å, 1 K at 3.19 Å
S ×8 at 0.7104 0.8203 0.0048; neighbours 2 Sn at 2.44 Å, 1 Ag at 3.09 Å, 2 K at 3.32–3.92 Å
Volume 504.4 Å³ per formula unit, formation energy -1093 kJ/mol

---

### TlTbMo2O8
Space group Pbcn (No. 60), 48 atoms in the conventional cell
Cell: a = 5.086 Å, b = 18.626 Å, c = 7.955 Å
Tb ×4 at 0.5000 0.4942 0.7500; neighbours 8 O at 2.29–2.51 Å
Tl ×4 at 0.5000 0.7283 0.7500; neighbours 6 O at 2.76–2.90 Å
Mo ×8 at 0.5206 0.0993 0.5170; neighbours 6 O at 1.72–2.74 Å
O ×8 at 0.6073 0.1849 0.9771; neighbours 1 Mo at 1.72 Å, 2 Tl at 2.76–2.81 Å
O ×8 at 0.7720 0.4016 0.8399; neighbours 1 Mo at 1.76 Å, 1 Tb at 2.32 Å
O ×8 at 0.7512 0.4663 0.5049; neighbours 2 Mo at 1.84–2.74 Å, 2 Tb at 2.39–2.51 Å
O ×8 at 0.7406 0.0919 0.6922; neighbours 2 Mo at 1.79–2.67 Å, 1 Tb at 2.29 Å, 1 Tl at 2.90 Å
Volume 188.4 Å³ per formula unit, formation energy -2712 kJ/mol

---

### AgInW2O8
Space group P2/c (No. 13), 24 atoms in the conventional cell
Cell: a = 10.310 Å, b = 5.787 Å, c = 5.016 Å, β = 90.66 °
In ×2 at 0.0000 0.6880 0.7500; neighbours 6 O at 2.08–2.27 Å
Ag ×2 at 0.5000 0.6972 0.7500; neighbours 6 O at 2.35–2.53 Å
W ×4 at 0.7616 0.8205 0.2576; neighbours 6 O at 1.73–2.20 Å
O ×4 at 0.1302 0.1026 0.0492; neighbours 2 W at 1.96–2.20 Å, 1 In at 2.08 Å
O ×4 at 0.6507 0.6284 0.1231; neighbours 1 W at 1.73 Å, 2 Ag at 2.45–2.53 Å
O ×4 at 0.3272 0.9045 0.9362; neighbours 2 W at 1.86–2.07 Å, 1 Ag at 2.35 Å
O ×4 at 0.1135 0.3787 0.6025; neighbours 1 W at 1.86 Å, 2 In at 2.14–2.27 Å
Volume 149.6 Å³ per formula unit, formation energy -2247 kJ/mol

---

### CaMg6VO8
Space group P4/mmm (No. 123), 16 atoms in the conventional cell
Cell: a = 4.310 Å, c = 8.599 Å
Ca ×1 at 0.0000 0.0000 0.0000; neighbours 6 O at 2.15–2.23 Å
Mg ×1 at 0.5000 0.5000 0.0000; neighbours 6 O at 2.15 Å
Mg ×1 at 0.5000 0.5000 0.5000; neighbours 6 O at 2.14–2.15 Å
Mg ×4 at 0.0000 0.5000 0.2550; neighbours 6 O at 2.11–2.19 Å
V ×1 at 0.0000 0.0000 0.5000; neighbours 6 O at 2.07–2.15 Å
O ×2 at 0.0000 0.0000 0.2593; neighbours 1 V at 2.07 Å, 4 Mg at 2.16 Å, 1 Ca at 2.23 Å
O ×2 at 0.5000 0.5000 0.2515; neighbours 6 Mg at 2.14–2.16 Å
O ×2 at 0.0000 0.5000 0.0000; neighbours 4 Mg at 2.15–2.19 Å, 2 Ca at 2.15 Å
O ×2 at 0.0000 0.5000 0.5000; neighbours 4 Mg at 2.11–2.15 Å, 2 V at 2.15 Å
Volume 159.7 Å³ per formula unit, formation energy -4518 kJ/mol

---

### Zn3Ni4Sb2O12
Space group C2/c (No. 15), 84 atoms in the conventional cell
Cell: a = 8.508 Å, b = 8.509 Å, c = 13.291 Å, β = 107.39 °
Zn ×4 at 0.5000 0.1379 0.2500; neighbours 4 O at 1.97 Å
Zn ×8 at 0.8429 0.1404 0.9234; neighbours 4 O at 1.90–2.09 Å
Ni ×4 at 0.5000 0.0000 0.5000; neighbours 6 O at 2.00–2.13 Å
Ni ×8 at 0.5801 0.7570 0.1631; neighbours 6 O at 1.98–2.13 Å
Ni ×4 at 0.7500 0.2500 0.5000; neighbours 6 O at 2.01–2.11 Å
Sb ×8 at 0.8266 0.0052 0.1632; neighbours 6 O at 1.95–2.05 Å
O ×8 at 0.5179 0.7658 0.0073; neighbours 1 Zn at 1.90 Å, 3 Ni at 1.98–2.01 Å
O ×8 at 0.3432 0.2651 0.6725; neighbours 1 Sb at 1.96 Å, 1 Zn at 2.01 Å, 2 Ni at 2.07–2.09 Å
O ×8 at 0.6764 0.2748 0.3363; neighbours 1 Sb at 1.96 Å, 1 Zn at 1.97 Å, 2 Ni at 2.07 Å
O ×8 at 0.7529 0.9973 0.0096; neighbours 1 Sb at 1.95 Å, 1 Zn at 1.98 Å, 2 Ni at 2.11 Å
O ×8 at 0.0732 0.9929 0.6758; neighbours 2 Sb at 2.05 Å, 1 Zn at 2.09 Å, 1 Ni at 2.13 Å
O ×8 at 0.4011 0.9984 0.3329; neighbours 1 Sb at 1.95 Å, 1 Zn at 1.97 Å, 2 Ni at 2.06–2.13 Å
Volume 229.6 Å³ per formula unit, formation energy -3246 kJ/mol


## Crystal structures (±0.05 eV per atom)

### Mn6VHSi5O19
Space group P2_1/c (No. 14), 128 atoms in the conventional cell
Cell: a = 6.675 Å, b = 28.780 Å, c = 9.586 Å, β = 128.40 °
Mn ×4 at 0.7151 0.4776 0.3455; neighbours 6 O at 2.10–2.31 Å
Mn ×4 at 0.1534 0.1832 0.4726; neighbours 6 O at 2.05–2.31 Å
Mn ×4 at 0.7262 0.3638 0.2726; neighbours 6 O at 2.07–2.26 Å
Mn ×4 at 0.2454 0.4125 0.5794; neighbours 6 O at 2.09–2.39 Å
Mn ×4 at 0.1982 0.4233 0.0567; neighbours 6 O at 2.08–2.64 Å
Mn ×4 at 0.6569 0.2469 0.1850; neighbours 6 O at 2.14–2.24 Å
V ×4 at 0.1052 0.2873 0.6151; neighbours 4 O at 1.67–1.81 Å
Si ×4 at 0.6017 0.3337 0.9070; neighbours 4 O at 1.59–1.67 Å
Si ×4 at 0.6253 0.4378 0.9829; neighbours 4 O at 1.60–1.64 Å
Si ×4 at 0.1352 0.4878 0.2704; neighbours 4 O at 1.60–1.65 Å
Si ×4 at 0.1553 0.5941 0.3368; neighbours 4 O at 1.60–1.64 Å
Si ×4 at 0.6553 0.6459 0.6164; neighbours 4 O at 1.59–1.66 Å
H ×4 at 0.6160 0.7189 0.6563; neighbours 1 O at 0.98 Å
O ×4 at 0.2989 0.2425 0.6450; neighbours 1 V at 1.72 Å, 2 Mn at 2.14–2.19 Å
O ×4 at 0.8536 0.2972 0.4029; neighbours 1 V at 1.67 Å, 2 Mn at 2.15–2.19 Å
O ×4 at 0.0028 0.2759 0.7342; neighbours 1 V at 1.69 Å, 2 Mn at 2.15–2.18 Å
O ×4 at 0.3148 0.3373 0.7071; neighbours 1 Si at 1.67 Å, 1 V at 1.81 Å, 1 Mn at 2.39 Å
O ×4 at 0.5541 0.3151 0.0445; neighbours 1 Si at 1.63 Å, 3 Mn at 2.22–2.31 Å
O ×4 at 0.7847 0.3018 0.8939; neighbours 1 Si at 1.59 Å, 2 Mn at 2.12–2.14 Å
O ×4 at 0.7073 0.3873 0.9520; neighbours 2 Si at 1.64 Å
O ×4 at 0.5692 0.4303 0.1233; neighbours 1 Si at 1.62 Å, 3 Mn at 2.15–2.22 Å
O ×4 at 0.3914 0.4577 0.7931; neighbours 1 Si at 1.60 Å, 2 Mn at 2.09–2.14 Å
O ×4 at 0.8767 0.4711 0.0736; neighbours 2 Si at 1.64 Å, 1 Mn at 2.64 Å
O ×4 at 0.3620 0.4623 0.2876; neighbours 1 Si at 1.60 Å, 2 Mn at 2.09–2.10 Å
O ×4 at 0.1103 0.4770 0.4242; neighbours 1 Si at 1.61 Å, 3 Mn at 2.18–2.25 Å
O ×4 at 0.1542 0.5438 0.2562; neighbours 2 Si at 1.63 Å, 1 Mn at 2.58 Å
O ×4 at 0.1239 0.5900 0.4901; neighbours 1 Si at 1.61 Å, 3 Mn at 2.12–2.31 Å
O ×4 at 0.9357 0.6207 0.1575; neighbours 1 Si at 1.60 Å, 2 Mn at 2.05–2.08 Å
O ×4 at 0.4391 0.6167 0.4324; neighbours 2 Si at 1.64 Å, 1 Mn at 2.34 Å
O ×4 at 0.9119 0.6283 0.6557; neighbours 1 Si at 1.59 Å, 2 Mn at 2.07–2.15 Å
O ×4 at 0.6456 0.6393 0.7800; neighbours 1 Si at 1.62 Å, 3 Mn at 2.18–2.25 Å
O ×4 at 0.5788 0.7012 0.5550; neighbours 1 H at 0.98 Å, 1 Si at 1.66 Å, 1 Mn at 2.24 Å
Volume 360.8 Å³ per formula unit, formation energy -84.46 eV per formula unit

### MgMn2Fe4O8
Space group P1 (No. 1), 15 atoms in the conventional cell
Cell: a = 5.910 Å, b = 5.961 Å, c = 6.256 Å, α = 62.32 °, β = 62.50 °, γ = 60.67 °
Mg ×1 at 0.1096 0.1300 0.6353; neighbours 6 O at 2.03–2.20 Å
Mn ×1 at 0.1211 0.6260 0.6260; neighbours 6 O at 2.06–2.22 Å
Mn ×1 at 0.6396 0.6206 0.1171; neighbours 6 O at 2.17–2.30 Å
Fe ×1 at 0.9968 0.9714 0.0938; neighbours 4 O at 1.85–2.22 Å
Fe ×1 at 0.2844 0.2635 0.1752; neighbours 4 O at 1.86–2.01 Å
Fe ×1 at 0.6218 0.6228 0.6266; neighbours 6 O at 1.95–2.24 Å
Fe ×1 at 0.6239 0.1195 0.6311; neighbours 6 O at 1.93–2.17 Å
O ×1 at 0.3631 0.8904 0.3695; neighbours 2 Fe at 1.91–2.23 Å, 2 Mn at 2.20–2.27 Å, 1 Mg at 2.20 Å
O ×1 at 0.4027 0.3834 0.8238; neighbours 3 Fe at 1.86–1.98 Å, 1 Mn at 2.07 Å
O ×1 at 0.3715 0.3580 0.3821; neighbours 2 Fe at 1.96–2.16 Å, 1 Mg at 2.13 Å, 2 Mn at 2.22–2.30 Å
O ×1 at 0.8875 0.3544 0.3797; neighbours 3 Fe at 2.01–2.24 Å, 1 Mg at 2.07 Å, 1 Mn at 2.21 Å
O ×1 at 0.3714 0.8984 0.8554; neighbours 3 Fe at 1.98–2.19 Å, 1 Mg at 2.08 Å, 1 Mn at 2.29 Å
O ×1 at 0.8301 0.8652 0.4399; neighbours 3 Fe at 1.85–1.95 Å, 1 Mn at 2.06 Å
O ×1 at 0.8709 0.8992 0.8540; neighbours 2 Fe at 2.02–2.22 Å, 1 Mg at 2.03 Å, 2 Mn at 2.17–2.22 Å
O ×1 at 0.8806 0.3722 0.8655; neighbours 1 Mg at 2.05 Å, 2 Fe at 2.09–2.15 Å, 2 Mn at 2.14–2.17 Å
Volume 162.1 Å³ per formula unit, formation energy -26.45 eV per formula unit